Crystal structure (computed, from a machine-learned potential, ±0.05 eV/atom)

### Gd2RuNi
Space group Fm-3m (No. 225), 16 atoms in the conventional cell
Cell: a = 6.811 Å
Gd ×8 at 0.2500 0.7500 0.7500
Ni ×4 at 0.5000 0.0000 0.0000
Ru ×4 at 0.5000 0.0000 0.5000
Volume 79.0 Å³ per formula unit, formation energy -0.287 eV/atom

---

Crystal structures (±0.05 eV per atom)

### AlTiO3
Space group Cmcm (No. 63), 60 atoms in the conventional cell
Cell: a = 9.402 Å, b = 5.445 Å, c = 11.820 Å
Ti ×8; neighbours 5 O at 1.82–2.08 Å, 2 Ti at 2.70 Å
Ti ×4; neighbours 5 O at 1.82–2.05 Å, 2 Ti at 2.71 Å
Al ×8; neighbours 6 O at 2.01–2.05 Å
Al ×4; neighbours 6 O at 2.00–2.06 Å
O ×8; neighbours 3 Ti at 1.82–1.87 Å
O ×4; neighbours 3 Ti at 1.82–1.88 Å
O ×16; neighbours 3 Al at 2.00–2.05 Å, 1 Ti at 2.08 Å
O ×8; neighbours 3 Al at 2.01–2.06 Å, 1 Ti at 2.05 Å
Volume 50.4 Å³ per formula unit, formation energy -15.15 eV per formula unit

### Ru3Cu
Space group I4/mmm (No. 139), 8 atoms in the conventional cell
Cell: a = 3.687 Å, c = 7.732 Å
Cu ×2; neighbours 12 Ru at 2.61–2.67 Å
Ru ×4; neighbours 8 Ru at 2.61–2.67 Å, 4 Cu at 2.67 Å
Ru ×2; neighbours 4 Cu at 2.61 Å, 8 Ru at 2.67 Å
Volume 52.6 Å³ per formula unit, formation energy 1.22 eV per formula unit
Same arrangement of atoms: Tb3Pm, Ca3Mg, Au3Sb, Pd3Hg

### Ba3MgZnNb2O9
Space group P3m1 (No. 156), 16 atoms in the conventional cell
Cell: a = 5.754 Å, c = 9.387 Å
Ba ×1; neighbours 9 O at 2.79–2.88 Å
Ba ×1; neighbours 9 O at 2.87 Å
Ba ×1; neighbours 12 O at 2.78–2.88 Å
Mg ×1; neighbours 3 O at 1.97 Å
Nb ×1; neighbours 6 O at 1.91–2.09 Å
Nb ×1; neighbours 6 O at 1.88–2.13 Å
Zn ×1; neighbours 3 O at 2.09 Å
O ×3; neighbours 1 Nb at 1.88 Å, 1 Zn at 2.09 Å, 3 Ba at 2.78–2.88 Å
O ×3; neighbours 1 Nb at 1.91 Å, 1 Mg at 1.97 Å, 3 Ba at 2.86 Å
O ×3; neighbours 2 Nb at 2.09–2.13 Å, 4 Ba at 2.79–2.88 Å
Volume 269.2 Å³ per formula unit, formation energy -45.75 eV per formula unit

### K2MgP2
Space group C2/m (No. 12), 10 atoms in the conventional cell
Cell: a = 4.920 Å, b = 4.415 Å, c = 12.352 Å, β = 95.62 °
K ×4; neighbours 4 P at 3.09–3.31 Å, 10 K at 3.31–4.99 Å, 1 Mg at 3.96 Å
Mg ×2; neighbours 6 P at 2.57–2.87 Å, 4 Mg at 3.31 Å, 2 K at 3.96 Å
P ×4; neighbours 3 Mg at 2.57–2.87 Å, 4 K at 3.09–3.31 Å
Volume 133.5 Å³ per formula unit, formation energy -0.30 eV per formula unit

### Ag3NSe3O3
Space group P1 (No. 1), 20 atoms in the conventional cell
Cell: a = 5.902 Å, b = 6.235 Å, c = 9.571 Å, α = 101.16 °, β = 93.42 °, γ = 94.72 °
Ag ×1; neighbours 2 O at 2.35–2.41 Å, 2 Se at 2.62 Å
Ag ×1; neighbours 1 O at 2.38 Å, 2 Se at 2.73–2.89 Å
Ag ×1; neighbours 2 O at 2.49 Å, 2 Se at 2.59–2.66 Å
Ag ×1; neighbours 1 O at 2.50 Å, 3 Se at 2.53–2.89 Å
Ag ×1; neighbours 1 O at 2.46 Å, 3 Se at 2.58–2.85 Å
Ag ×1; neighbours 2 O at 2.60–2.72 Å, 4 Se at 2.69–2.89 Å
Se ×1; neighbours 1 N at 1.90 Å, 2 Ag at 2.53–2.62 Å
Se ×1; neighbours 1 N at 1.88 Å, 1 Se at 2.46 Å, 2 Ag at 2.58–2.89 Å
Se ×1; neighbours 1 N at 1.91 Å, 2 Se at 2.46–2.83 Å, 2 Ag at 2.85–2.88 Å
Se ×1; neighbours 1 N at 1.91 Å, 4 Ag at 2.63–2.89 Å
Se ×1; neighbours 1 N at 1.93 Å, 4 Ag at 2.66–2.89 Å, 1 Se at 2.83 Å
Se ×1; neighbours 1 N at 1.92 Å, 2 Ag at 2.59–2.69 Å
N ×1; neighbours 3 Se at 1.88–1.91 Å
N ×1; neighbours 3 Se at 1.91–1.93 Å
O ×1; neighbours 1 O at 1.33 Å, 1 Ag at 2.35 Å
O ×1; neighbours 1 O at 1.38 Å, 2 Ag at 2.38–2.50 Å
O ×1; neighbours 1 O at 1.31 Å, 2 Ag at 2.49–2.72 Å
O ×1; neighbours 2 O at 1.33–1.38 Å
O ×1; neighbours 1 O at 1.43 Å, 4 Ag at 2.41–2.60 Å
O ×1; neighbours 2 O at 1.31–1.43 Å
Volume 171.7 Å³ per formula unit, formation energy 3.33 eV per formula unit

### Cu9Nd2Ti12O36
Space group P-3 (No. 147), 59 atoms in the conventional cell
Cell: a = 10.411 Å, c = 6.396 Å
Nd ×2; neighbours 12 O at 2.56 Å
Ti ×3; neighbours 6 O at 1.94 Å
Ti ×6; neighbours 6 O at 1.87–2.07 Å
Ti ×2; neighbours 6 O at 1.92–1.98 Å
Ti ×1; neighbours 6 O at 1.96 Å
Cu ×6; neighbours 4 O at 1.95 Å
Cu ×3; neighbours 4 O at 1.97 Å
O ×6; neighbours 2 Ti at 1.90 Å, 1 Cu at 1.96 Å
O ×6; neighbours 2 Ti at 1.95–2.02 Å, 1 Cu at 1.96 Å, 1 Nd at 2.56 Å
O ×6; neighbours 2 Ti at 1.96–2.02 Å, 1 Cu at 1.97 Å, 1 Nd at 2.57 Å
O ×6; neighbours 2 Ti at 1.92–2.07 Å, 1 Cu at 1.97 Å, 1 Nd at 2.56 Å
O ×6; neighbours 2 Ti at 1.87–1.96 Å, 1 Cu at 1.96 Å
O ×6; neighbours 2 Ti at 1.94–1.98 Å, 1 Cu at 1.95 Å, 1 Nd at 2.57 Å
Volume 600.3 Å³ per formula unit, formation energy -154.06 eV per formula unit
Same arrangement of atoms: Cu9Eu2Ti12O36, Cu9Lu2Ti12O36, Cu9Er2Ti12O36

### CsAsO3
Space group P-31m (No. 162), 10 atoms in the conventional cell
Cell: a = 4.908 Å, c = 9.946 Å
Cs ×2; neighbours 6 O at 2.68–3.52 Å
As ×2; neighbours 6 O at 1.83 Å, 3 As at 2.83 Å
O ×6; neighbours 2 As at 1.83 Å, 2 Cs at 2.68–3.52 Å
Volume 103.7 Å³ per formula unit, formation energy -8.18 eV per formula unit

### SrFeSnP3O12
Space group R-3 (No. 148), 108 atoms in the conventional cell
Cell: a = 8.386 Å, c = 22.812 Å
Sr ×3; neighbours 6 O at 2.61 Å
Sr ×3; neighbours 12 O at 2.53–3.34 Å
Fe ×6; neighbours 6 O at 1.97–2.02 Å
Sn ×6; neighbours 6 O at 1.98–2.04 Å
P ×18; neighbours 4 O at 1.51–1.55 Å
O ×18; neighbours 1 P at 1.55 Å, 1 Sn at 2.04 Å, 1 Sr at 2.53 Å
O ×18; neighbours 1 P at 1.52 Å, 1 Fe at 2.02 Å, 1 Sr at 2.61 Å
O ×18; neighbours 1 P at 1.53 Å, 1 Sn at 1.98 Å
O ×18; neighbours 1 P at 1.51 Å, 1 Fe at 1.97 Å, 1 Sr at 3.34 Å
Volume 231.6 Å³ per formula unit, formation energy -45.70 eV per formula unit
Same arrangement of atoms: SrCrSnP3O12